## Polymorphs of TaN2Cl5 (computed, machine-learned potential, ±7 meV/atom)

A) P4/mnc, 230.0 Å³ per formula unit, energy above the lowest 0 meV/atom; a = 6.685 Å, c = 20.585 Å
   Ta (0.500, 0.500, 0.356): 5 Cl at 2.22–2.30 Å, 1 N at 2.97 Å
   N (0.500, 0.500, 0.500): 2 Ta at 2.97 Å
   N (0.500, 0.000, 0.250): no near neighbours
   N (0.500, 0.500, 0.000): no near neighbours
   Cl (0.778, 0.687, 0.382): 1 Ta at 2.30 Å
   Cl (0.500, 0.500, 0.248): 1 Ta at 2.22 Å
B) I4/mmm, 234.4 Å³ per formula unit, energy above the lowest 2 meV/atom; a = 6.804 Å, c = 20.250 Å
   Ta (0.500, 0.500, 0.354): 5 Cl at 2.22–2.30 Å, 1 N at 2.96 Å
   N (0.000, 0.000, 0.000): 2 Ta at 2.96 Å
   N (0.000, 0.500, 0.250): no near neighbours
   N (0.000, 0.000, 0.500): no near neighbours
   Cl (0.732, 0.732, 0.380): 1 Ta at 2.30 Å
   Cl (0.500, 0.500, 0.244): 1 Ta at 2.22 Å


## TTaCl6 (C2/c), T = K, Rb and Cs (±3 kJ/mol per atom)

compound  a (Å)   b (Å)  c (Å)   β (°)  T–Cl distance (Å)  formation energy (kJ/mol)
KTaCl6    11.713  6.085  11.786  101.7  3.42               -1343
RbTaCl6   11.820  6.125  11.920  101.6  3.47               -1364
CsTaCl6   12.032  6.202  12.144  101.5  3.54               -1390


## Lowest-energy products of mixtures of solids, 0 K

TaCl5 + Hg: no products of lower energy found

3 Np2O5 + 2 Cr = Cr2O3 + 6 NpO2
Formation energies (kcal/mol): Np2O5 -519.9; Cr 0.0; Cr2O3 -270.9; NpO2 -254.4.
ΔE = 1×(-270.9) + 6×(-254.4) − 3×(-519.9) − 2×(0.0) ≈ -238 ± 10 kcal/mol

TlI + NdI3: no products of lower energy found

3 SiS2 + 4 Tb = 3 Si + 2 Tb2S3
Formation energies (kcal/mol): SiS2 -54.4; Tb 0.0; Si 0.0; Tb2S3 -276.3.
ΔE = 3×(0.0) + 2×(-276.3) − 3×(-54.4) − 4×(0.0) ≈ -389 ± 10 kcal/mol


## Bond lengths by coordination number

bond,neighbours,"average length, median (Å)","average length, middle 80% (Å)",crystals,example
Ta(V)–Cl,6,2.35,2.35–2.40,5,RbTaCl6


## Reaction energies between solids at 0 K

TaCl5 + KCl -> KTaCl6
Formation energies (kJ/mol): TaCl5 -873; KCl -437; KTaCl6 -1343.
ΔE = 1×(-1343) − 1×(-873) − 1×(-437) = -33 ± 6 kJ/mol

5 Y2O3 + 3 Dy2O3 -> 2 Dy3Y5O12
Formation energies (kJ/mol): Y2O3 -1924; Dy2O3 -1871; Dy3Y5O12 -7627.
ΔE = 2×(-7627) − 5×(-1924) − 3×(-1871) = -21 ± 60 kJ/mol

TiO2 + 2 Ga2O3 -> Ga4TiO8
Formation energies (kJ/mol): TiO2 -948.7; Ga2O3 -1098.8; Ga4TiO8 -3134.2.
ΔE = 1×(-3134.2) − 1×(-948.7) − 2×(-1098.8) ≈ 12 ± 20 kJ/mol

Si3N4 + P3N5 -> 3 SiPN3
Formation energies (kJ/mol): Si3N4 -844.4; P3N5 -245.1; SiPN3 -358.4.
ΔE = 3×(-358.4) − 1×(-844.4) − 1×(-245.1) ≈ 14 ± 50 kJ/mol

2 UO3 + WO2 -> U2WO8
Formation energies (kJ/mol): UO3 -1243; WO2 -593; U2WO8 -3220.
ΔE = 1×(-3220) − 2×(-1243) − 1×(-593) = -141 ± 18 kJ/mol

3 Li2O + MnO -> Li6MnO4
Formation energies (kJ/mol): Li2O -601; MnO -394; Li6MnO4 -2193.
ΔE = 1×(-2193) − 3×(-601) − 1×(-394) = 4 ± 18 kJ/mol

ZrF4 + CaF2 -> CaZrF6
Formation energies (kJ/mol): ZrF4 -1918.8; CaF2 -1232.7; CaZrF6 -3145.5.
ΔE = 1×(-3145.5) − 1×(-1918.8) − 1×(-1232.7) ≈ 6 ± 6 kJ/mol

B2O3 + Tl2O -> 2 TlBO2
Formation energies (kJ/mol): B2O3 -1294.8; Tl2O -162.5; TlBO2 -768.0.
ΔE = 2×(-768.0) − 1×(-1294.8) − 1×(-162.5) ≈ -79 ± 13 kJ/mol

2 ZnO + 3 NiO -> Zn2Ni3O5
Formation energies (kJ/mol): ZnO -352.3; NiO -237.3; Zn2Ni3O5 -1384.5.
ΔE = 1×(-1384.5) − 2×(-352.3) − 3×(-237.3) ≈ 32 ± 16 kJ/mol

2 MnO2 + As2O3 -> Mn2As2O7
Formation energies (kJ/mol): MnO2 -530.27; As2O3 -665.38; Mn2As2O7 -1935.53.
ΔE = 1×(-1935.53) − 2×(-530.27) − 1×(-665.38) ≈ -210 ± 18 kJ/mol


TaCl5 + NaCl = NaTaCl6
Formation energies (kJ/mol): TaCl5 -873; NaCl -413; NaTaCl6 -1295.
ΔE = 1×(-1295) − 1×(-873) − 1×(-413) = -9 ± 6 kJ/mol

11 Al2O3 + Tl2O = 2 TlAl11O17
Formation energies (kJ/mol): Al2O3 -1684.9; Tl2O -162.5; TlAl11O17 -9320.8.
ΔE = 2×(-9320.8) − 11×(-1684.9) − 1×(-162.5) ≈ 55 ± 60 kJ/mol

CsCl + HgCl2 = CsHgCl3
Formation energies (kJ/mol): CsCl -443.9; HgCl2 -230.0; CsHgCl3 -699.5.
ΔE = 1×(-699.5) − 1×(-443.9) − 1×(-230.0) ≈ -26 ± 4 kJ/mol

Sr3N2 + 3 BN = Sr3B3N5
Formation energies (kJ/mol): Sr3N2 -286; BN -258; Sr3B3N5 -1186.
ΔE = 1×(-1186) − 1×(-286) − 3×(-258) = -126 ± 40 kJ/mol